Crystal structures (calculated, ±3 kJ/mol per atom)

### MgV5Mo5O25
Space group P1 (No. 1), 36 atoms in the conventional cell
Cell: a = 5.656 Å, b = 6.210 Å, c = 13.620 Å, α = 100.30 °, β = 90.69 °, γ = 102.20 °
Mg ×1 at 0.9871 0.6224 0.8555; neighbours 6 O at 2.04–2.38 Å
V ×1 at 0.7638 0.4431 0.0285; neighbours 6 O at 1.65–2.43 Å
V ×1 at 0.3553 0.6133 0.2174; neighbours 6 O at 1.60–2.64 Å
V ×1 at 0.2307 0.4215 0.4085; neighbours 6 O at 1.60–2.63 Å
V ×1 at 0.8139 0.5984 0.6027; neighbours 6 O at 1.63–2.44 Å
V ×1 at 0.4794 0.8053 0.8038; neighbours 5 O at 1.65–2.00 Å
Mo ×1 at 0.0236 0.0407 0.9955; neighbours 6 O at 1.68–2.33 Å, 1 Mo at 2.71 Å
Mo ×1 at 0.6011 0.2090 0.2044; neighbours 6 O at 1.69–2.47 Å
Mo ×1 at 0.9902 0.8255 0.4202; neighbours 6 O at 1.68–2.41 Å
Mo ×1 at 0.5781 0.0114 0.6189; neighbours 5 O at 1.69–2.02 Å
Mo ×1 at 0.2156 0.2152 0.8381; neighbours 6 O at 1.69–2.23 Å, 1 Mo at 2.71 Å
O ×1 at 0.9132 0.7333 0.0052; neighbours 1 V at 1.91 Å, 1 Mo at 1.91 Å, 1 Mg at 2.11 Å
O ×1 at 0.7631 0.1578 0.0764; neighbours 2 Mo at 1.99–2.03 Å, 1 V at 1.99 Å
O ×1 at 0.6124 0.4983 0.1496; neighbours 2 V at 1.88–1.93 Å, 1 Mo at 2.05 Å
O ×1 at 0.2570 0.1303 0.0806; neighbours 2 Mo at 1.68–2.47 Å
O ×1 at 0.4833 0.9244 0.2085; neighbours 1 Mo at 1.76 Å, 1 V at 1.94 Å
O ×1 at 0.1222 0.5491 0.1411; neighbours 2 V at 1.60–2.43 Å
O ×1 at 0.3616 0.3411 0.2758; neighbours 1 Mo at 1.92 Å, 2 V at 1.98–2.00 Å
O ×1 at 0.2261 0.6948 0.3496; neighbours 1 Mo at 1.89 Å, 2 V at 1.97–2.01 Å
O ×1 at 0.8418 0.2810 0.2869; neighbours 1 Mo at 1.69 Å, 1 V at 2.63 Å
O ×1 at 0.0954 0.1115 0.4149; neighbours 1 Mo at 1.76 Å, 1 V at 1.93 Å
O ×1 at 0.7439 0.7503 0.3409; neighbours 1 Mo at 1.68 Å, 1 V at 2.64 Å
O ×1 at 0.9863 0.5507 0.4834; neighbours 2 V at 1.92–1.95 Å, 1 Mo at 2.04 Å
O ×1 at 0.8243 0.8793 0.5496; neighbours 2 Mo at 1.93–2.02 Å, 1 V at 1.99 Å
O ×1 at 0.4668 0.4803 0.4829; neighbours 2 V at 1.60–2.44 Å
O ×1 at 0.7007 0.2885 0.6061; neighbours 1 Mo at 1.75 Å, 1 V at 1.90 Å
O ×1 at 0.3253 0.9411 0.5427; neighbours 2 Mo at 1.69–2.41 Å
O ×1 at 0.5557 0.7229 0.6706; neighbours 2 V at 1.88–1.96 Å, 1 Mo at 2.02 Å
O ×1 at 0.4755 0.0855 0.7520; neighbours 2 Mo at 1.92–2.10 Å, 1 V at 2.00 Å
O ×1 at 0.9955 0.6514 0.7021; neighbours 1 V at 1.63 Å, 1 Mg at 2.13 Å
O ×1 at 0.2999 0.5217 0.8181; neighbours 1 V at 1.88 Å, 1 Mo at 1.93 Å, 1 Mg at 2.04 Å
O ×1 at 0.9923 0.1166 0.7476; neighbours 1 Mo at 1.69 Å
O ×1 at 0.2322 0.9244 0.8833; neighbours 1 V at 1.97 Å, 2 Mo at 2.03–2.06 Å, 1 Mg at 2.05 Å
O ×1 at 0.0070 0.3264 0.9425; neighbours 2 Mo at 1.98–2.05 Å, 1 V at 1.99 Å, 1 Mg at 2.38 Å
O ×1 at 0.7427 0.8542 0.8658; neighbours 1 V at 1.65 Å, 1 Mg at 2.19 Å, 1 Mo at 2.33 Å
O ×1 at 0.5404 0.3593 0.9421; neighbours 1 V at 1.65 Å, 1 Mo at 2.23 Å
Volume 459.5 Å³ per formula unit, formation energy −7626 kJ/mol

### Mg2MoWO6
Space group R3 (No. 146), 30 atoms in the conventional cell
Cell: a = 5.167 Å, c = 13.994 Å
Mg ×3 at 0.6667 0.3333 0.1049; neighbours 6 O at 2.04–2.21 Å
Mg ×3 at 0.0000 0.0000 0.2708; neighbours 6 O at 2.00–2.24 Å
Mo ×3 at 0.3333 0.6667 0.1428; neighbours 6 O at 2.07–2.10 Å
W ×3 at 0.6667 0.3333 0.3094; neighbours 6 O at 1.95–2.00 Å
O ×9 at 0.3752 0.3444 0.2184; neighbours 1 W at 2.00 Å, 2 Mg at 2.00–2.21 Å, 1 Mo at 2.07 Å
O ×9 at 0.3072 0.9680 0.0478; neighbours 1 W at 1.95 Å, 2 Mg at 2.04–2.24 Å, 1 Mo at 2.10 Å
Volume 107.8 Å³ per formula unit, formation energy −2247 kJ/mol

### Mg2MoWO6
Space group P2_1/c (No. 14), 20 atoms in the conventional cell
Cell: a = 5.208 Å, b = 5.339 Å, c = 9.188 Å, β = 124.22 °
Mg ×4 at 0.2642 0.5392 0.2559; neighbours 5 O at 2.02–2.56 Å
Mo ×2 at 0.5000 0.5000 0.0000; neighbours 6 O at 2.07–2.11 Å
W ×2 at 0.0000 0.5000 0.5000; neighbours 6 O at 1.93–2.02 Å
O ×4 at 0.0884 0.8163 0.4239; neighbours 1 W at 1.98 Å, 1 Mg at 2.03 Å, 1 Mo at 2.09 Å
O ×4 at 0.7397 0.6663 0.5574; neighbours 1 W at 1.93 Å, 2 Mg at 2.05–2.56 Å, 1 Mo at 2.07 Å
O ×4 at 0.3702 0.9088 0.2432; neighbours 2 Mg at 2.02–2.07 Å, 1 W at 2.02 Å, 1 Mo at 2.11 Å
Volume 105.6 Å³ per formula unit, formation energy −2224 kJ/mol

### MgMoWO6
Space group R3 (No. 146), 27 atoms in the conventional cell
Cell: a = 5.136 Å, c = 13.651 Å
Mg ×3 at 0.6667 0.3333 0.0846; neighbours 6 O at 2.01–2.22 Å
Mo ×3 at 0.3333 0.6667 0.2087; neighbours 6 O at 1.97 Å
W ×3 at 0.0000 0.0000 0.0424; neighbours 6 O at 1.88–1.97 Å
O ×9 at 0.0399 0.3297 0.1271; neighbours 1 W at 1.97 Å, 1 Mo at 1.97 Å, 1 Mg at 2.01 Å
O ×9 at 0.5836 0.9950 0.2999; neighbours 1 W at 1.88 Å, 1 Mo at 1.97 Å, 1 Mg at 2.22 Å
Volume 103.9 Å³ per formula unit, formation energy −1942 kJ/mol